Mg14WMn polymorphs (computed, from a machine-learned potential, ±10 kJ/mol)

A) Amm2, 335.3 Å³ per formula unit, energy above the lowest 0.0 kJ/mol; a = 10.020 Å, b = 6.169 Å, c = 10.848 Å
   Mg: 8 to 12 Mg at 2.99–3.23 Å, 0 to 2 W at 2.94–3.16 Å, 0 to 2 Mn at 2.97–3.14 Å
   Mn: 10 Mg at 2.97–3.14 Å, 2 W at 3.08 Å
   W: 10 Mg at 2.94–3.16 Å, 2 Mn at 3.08 Å
B) P-6m2, 334.6 Å³ per formula unit, energy above the lowest 13.9 kJ/mol; a = 6.227 Å, c = 9.965 Å
   Mg: 10 to 12 Mg at 2.98–3.25 Å, 0 to 2 Mn at 3.08–3.11 Å, 0 to 2 W at 2.97–3.11 Å
   Mn: 12 Mg at 3.08–3.11 Å
   W: 12 Mg at 2.97–3.11 Å

Mg14WNi polymorphs

1) P-6m2, 322.0 Å³ per formula unit, energy above the lowest 47.4 kJ/mol
   Mg: 10 to 12 Mg at 2.90–3.26 Å, 0 to 2 Ni at 2.94–3.08 Å, 0 to 2 W at 2.98–3.08 Å
   Ni: 12 Mg at 2.94–3.08 Å
   W: 12 Mg at 2.98–3.08 Å
2) Pm, 334.9 Å³ per formula unit, energy above the lowest 0.0 kJ/mol
   Mg: 9 to 11 Mg at 2.91–3.49 Å, 0 to 2 W at 2.82–3.47 Å, 0 to 1 Ni at 2.67–3.05 Å
   Ni: 1 W at 2.38 Å, 8 Mg at 2.67–3.05 Å
   W: 1 Ni at 2.38 Å, 11 Mg at 2.82–3.47 Å

Mg14WSi polymorphs (±7 meV/atom)

a) P-6m2, 328.0 Å³ per formula unit, relative energy 0 meV/atom
   Mg: 10 to 12 Mg at 2.95–3.24 Å, 0 to 2 Si at 3.01–3.10 Å, 0 to 2 W at 2.99–3.10 Å
   Si: 12 Mg at 3.01–3.10 Å
   W: 12 Mg at 2.99–3.10 Å
b) Amm2, 329.7 Å³ per formula unit, relative energy 17 meV/atom
   Mg: 8 to 12 Mg at 3.00–3.24 Å, 0 to 1 Si at 2.96–3.06 Å, 0 to 2 W at 2.93–3.13 Å
   Si: 8 Mg at 2.96–3.06 Å, 2 W at 3.02 Å
   W: 10 Mg at 2.93–3.13 Å, 2 Si at 3.02 Å

Mg14WSn polymorphs

a) Amm2, 340.8 Å³ per formula unit, energy above the lowest 13 meV/atom; a = 10.249 Å, b = 6.130 Å, c = 10.847 Å
   Mg: 8 to 12 Mg at 2.98–3.23 Å, 0 to 2 Sn at 3.06–3.17 Å, 0 to 2 W at 3.01–3.12 Å
   Sn: 10 Mg at 3.06–3.17 Å, 2 W at 3.07 Å
   W: 10 Mg at 3.01–3.12 Å, 2 Sn at 3.07 Å

b) P-6m2, 340.0 Å³ per formula unit, energy above the lowest 0 meV/atom; a = 6.244 Å, c = 10.067 Å
   Mg: 10 to 12 Mg at 3.01–3.23 Å, 0 to 2 Sn at 3.12 Å, 0 to 2 W at 2.98–3.12 Å
   Sn: 12 Mg at 3.12 Å
   W: 12 Mg at 2.98–3.12 Å

Mg14YAl polymorphs (±2 kcal/mol)

A) P-6m2, 367.2 Å³ per formula unit, relative energy 8.3 kcal/mol; a = 6.437 Å, c = 10.233 Å
   Y: 12 Mg at 3.22 Å
   Mg: 10 to 12 Mg at 3.10–3.34 Å, 0 to 2 Al at 3.08–3.22 Å, 0 to 2 Y at 3.22 Å
   Al: 12 Mg at 3.08–3.22 Å

B) Amm2, 365.4 Å³ per formula unit, relative energy 0.0 kcal/mol; a = 10.258 Å, b = 6.310 Å, c = 11.290 Å
   Y: 2 Al at 3.16 Å, 10 Mg at 3.18–3.25 Å
   Mg: 8 to 12 Mg at 3.08–3.28 Å, 0 to 1 Al at 3.07–3.15 Å, 0 to 2 Y at 3.18–3.25 Å
   Al: 8 Mg at 3.07–3.15 Å, 2 Y at 3.16 Å

Mg14YBO16 polymorphs (±7 meV/atom)

A) Pm, 312.5 Å³ per formula unit, energy above the lowest 0 meV/atom; a = 4.229 Å, b = 8.684 Å, c = 8.508 Å, β = 90.1 °
   Y: 6 O at 2.07–2.25 Å
   Mg: 5 to 6 O at 1.94–2.40 Å
   B: 2 O at 1.39–1.52 Å
   O: 3 to 6 Mg at 1.94–2.40 Å, 0 to 2 Y at 2.07–2.25 Å, 0 to 1 B at 1.39–1.52 Å
B) P4mm, 312.7 Å³ per formula unit, energy above the lowest 2 meV/atom; a = 8.603 Å, c = 4.226 Å
   Y: 6 O at 2.11–2.21 Å
   Mg: 6 O at 1.97–2.29 Å
   B: 1 O at 1.34 Å
   O: 4 to 6 Mg at 1.97–2.29 Å, 0 to 2 Y at 2.11–2.21 Å, 0 to 1 B at 1.34 Å